Crystal structures of CaFe4O8 (computed, from a machine-learned potential, ±7 meV/atom)

1) P1, 135.4 Å³ per formula unit, energy above the lowest 0 meV/atom
   Ca: 7 O at 2.43–2.58 Å
   Fe: 6 O at 1.77–2.22 Å
   O: 3 Fe at 1.77–2.22 Å, 0 to 2 Ca at 2.43–2.58 Å

2) R-3m, 157.7 Å³ per formula unit, energy above the lowest 8 meV/atom
   Ca: 6 O at 2.36 Å
   Fe: 6 O at 1.91–2.00 Å
   O: 3 Fe at 1.91–2.00 Å, 0 to 1 Ca at 2.36 Å